Crystal structures (computed, machine-learned potential, ±1.2 kcal/mol per atom)

Ca11Ru2N10
Space group P1 (No. 1), 46 atoms in the conventional cell
Cell: a = 3.590 Å, b = 14.895 Å, c = 15.021 Å, α = 89.70 °, β = 88.48 °, γ = 88.60 °
Ca ×1 at 0.4911 0.5002 0.5018; neighbours 8 N at 2.24–2.81 Å
Ca ×1 at 0.1165 0.0018 0.9977; neighbours 8 N at 2.26–2.74 Å
Ca ×1 at 0.4847 0.0269 0.2101; neighbours 6 N at 2.45–2.85 Å
Ca ×1 at 0.5093 0.9740 0.7854; neighbours 6 N at 2.44–2.89 Å
Ca ×1 at 0.0260 0.4775 0.7135; neighbours 6 N at 2.41–2.92 Å
Ca ×1 at 0.9632 0.5165 0.2869; neighbours 6 N at 2.41–2.98 Å
Ca ×1 at 0.5021 0.2188 0.0101; neighbours 6 N at 2.45–2.89 Å
Ca ×1 at 0.5148 0.7838 0.9860; neighbours 6 N at 2.40–2.85 Å
Ca ×1 at 0.0097 0.7180 0.4847; neighbours 6 N at 2.40–2.78 Å
Ca ×1 at 0.9554 0.2840 0.5224; neighbours 6 N at 2.43–2.79 Å
Ca ×1 at 0.4051 0.3010 0.3243; neighbours 4 N at 2.20–2.67 Å
Ca ×1 at 0.5711 0.6715 0.7064; neighbours 4 N at 2.20–2.66 Å
Ca ×1 at 0.9626 0.1652 0.7902; neighbours 4 N at 2.23–2.58 Å
Ca ×1 at 0.9634 0.8319 0.2017; neighbours 4 N at 2.22–2.60 Å
Ca ×1 at 0.4928 0.6125 0.1122; neighbours 3 N at 2.37–2.41 Å
Ca ×1 at 0.5077 0.3912 0.8899; neighbours 3 N at 2.36–2.49 Å
Ca ×1 at 0.0119 0.8874 0.6102; neighbours 3 N at 2.36–2.50 Å
Ca ×1 at 0.9550 0.1100 0.3861; neighbours 3 N at 2.38–2.47 Å
Ca ×1 at 0.4817 0.1033 0.6041; neighbours 3 N at 2.37–2.48 Å
Ca ×1 at 0.4732 0.8944 0.3884; neighbours 3 N at 2.37–2.43 Å
Ca ×1 at 0.0250 0.6057 0.8934; neighbours 3 N at 2.38–2.42 Å
Ca ×1 at 0.9871 0.3951 0.1116; neighbours 3 N at 2.39–2.41 Å
Ru ×1 at 0.4829 0.6939 0.3044; neighbours 1 N at 1.73 Å
Ru ×1 at 0.4653 0.3047 0.6990; neighbours 1 N at 1.75 Å
Ru ×1 at 0.0285 0.8047 0.8057; neighbours 1 N at 1.74 Å
Ru ×1 at 0.9407 0.2011 0.1871; neighbours 1 N at 1.74 Å
N ×1 at 0.4273 0.8863 0.1190; neighbours 1 N at 1.26 Å, 5 Ca at 2.22–2.74 Å
N ×1 at 0.4221 0.1154 0.8759; neighbours 1 N at 1.26 Å, 5 Ca at 2.23–2.71 Å
N ×1 at 0.1334 0.6194 0.6223; neighbours 1 N at 1.25 Å, 5 Ca at 2.20–2.81 Å
N ×1 at 0.8444 0.3790 0.3850; neighbours 1 N at 1.25 Å, 5 Ca at 2.20–2.78 Å
N ×1 at 0.5381 0.5380 0.8102; neighbours 6 Ca at 2.40–2.56 Å
N ×1 at 0.4700 0.4694 0.1881; neighbours 5 Ca at 2.40–2.46 Å
N ×1 at 0.9685 0.9651 0.3069; neighbours 6 Ca at 2.39–2.54 Å
N ×1 at 0.9873 0.0362 0.6861; neighbours 6 Ca at 2.37–2.58 Å
N ×1 at 0.5232 0.8234 0.5292; neighbours 5 Ca at 2.36–2.56 Å
N ×1 at 0.4416 0.1849 0.4600; neighbours 6 Ca at 2.38–2.67 Å
N ×1 at 0.9981 0.3236 0.9694; neighbours 5 Ca at 2.36–2.46 Å
N ×1 at 0.0019 0.6816 0.0322; neighbours 5 Ca at 2.37–2.50 Å
N ×1 at 0.6709 0.9271 0.0742; neighbours 1 N at 1.26 Å, 5 Ca at 2.26–2.60 Å
N ×1 at 0.6681 0.0750 0.9204; neighbours 1 N at 1.26 Å, 5 Ca at 2.26–2.62 Å
N ×1 at 0.9093 0.5764 0.5773; neighbours 1 N at 1.25 Å, 5 Ca at 2.24–2.66 Å
N ×1 at 0.0708 0.4241 0.4271; neighbours 1 N at 1.25 Å, 5 Ca at 2.24–2.65 Å
N ×1 at 0.4867 0.3813 0.6108; neighbours 1 Ru at 1.75 Å, 5 Ca at 2.41–2.92 Å
N ×1 at 0.4993 0.6189 0.3927; neighbours 1 Ru at 1.73 Å, 5 Ca at 2.40–2.98 Å
N ×1 at 0.0465 0.1170 0.1096; neighbours 1 Ru at 1.74 Å, 5 Ca at 2.41–2.89 Å
N ×1 at 0.0659 0.8830 0.8904; neighbours 1 Ru at 1.74 Å, 5 Ca at 2.41–2.89 Å
Volume 401.4 Å³ per formula unit, formation energy -199 kcal/mol

Li3CoNi3O8
Space group P-1 (No. 2), 45 atoms in the conventional cell
Cell: a = 5.608 Å, b = 5.610 Å, c = 14.170 Å, α = 89.19 °, β = 89.07 °, γ = 61.15 °
Li ×1 at 0.0000 0.0000 0.0000; neighbours 6 O at 2.00–2.14 Å
Li ×1 at 0.0000 0.5000 0.0000; neighbours 6 O at 2.00–2.15 Å
Li ×1 at 0.5000 0.5000 0.0000; neighbours 6 O at 2.05–2.12 Å
Li ×2 at 0.3268 0.3373 0.3329; neighbours 6 O at 2.00–2.20 Å
Li ×2 at 0.8264 0.3550 0.3337; neighbours 6 O at 2.02–2.26 Å
Li ×2 at 0.3074 0.8398 0.3314; neighbours 6 O at 2.01–2.30 Å
Co ×2 at 0.1668 0.1629 0.1630; neighbours 6 O at 1.88–1.92 Å
Co ×1 at 0.5000 0.5000 0.5000; neighbours 6 O at 1.88 Å
Ni ×2 at 0.6645 0.1648 0.1657; neighbours 6 O at 1.87–2.08 Å
Ni ×2 at 0.6663 0.6668 0.1666; neighbours 6 O at 1.87–2.07 Å
Ni ×2 at 0.1651 0.6642 0.1686; neighbours 6 O at 1.85–1.90 Å
Ni ×1 at 0.5000 0.0000 0.5000; neighbours 6 O at 1.88–2.07 Å
Ni ×1 at 0.0000 0.0000 0.5000; neighbours 6 O at 1.88–2.06 Å
Ni ×1 at 0.0000 0.5000 0.5000; neighbours 6 O at 1.88–1.89 Å
O ×2 at 0.1430 0.1985 0.9058; neighbours 3 Ni at 1.85–2.06 Å, 2 Li at 2.00–2.11 Å
O ×2 at 0.6921 0.1639 0.9088; neighbours 2 Ni at 1.86–2.07 Å, 1 Co at 1.91 Å, 2 Li at 2.00–2.11 Å
O ×2 at 0.1704 0.6650 0.9043; neighbours 2 Ni at 1.88–1.92 Å, 1 Co at 1.92 Å, 3 Li at 2.09–2.14 Å
O ×2 at 0.6664 0.6539 0.9031; neighbours 2 Ni at 1.87–1.91 Å, 1 Co at 1.92 Å, 2 Li at 2.05–2.15 Å
O ×2 at 0.4906 0.0008 0.2325; neighbours 2 Ni at 1.87–1.90 Å, 1 Co at 1.88 Å, 2 Li at 2.16–2.19 Å
O ×2 at 0.9979 0.9969 0.2344; neighbours 2 Ni at 1.89–1.91 Å, 1 Co at 1.89 Å, 2 Li at 2.06–2.26 Å
O ×2 at 0.4849 0.5244 0.2425; neighbours 3 Ni at 1.89–2.08 Å, 3 Li at 2.01–2.13 Å
O ×2 at 0.0245 0.4734 0.2398; neighbours 1 Co at 1.88 Å, 2 Ni at 1.88–2.05 Å, 2 Li at 2.00–2.02 Å
O ×2 at 0.6677 0.1704 0.4324; neighbours 2 Ni at 1.88–1.90 Å, 1 Co at 1.89 Å, 2 Li at 2.15–2.20 Å
O ×2 at 0.1411 0.1834 0.4247; neighbours 3 Ni at 1.88–2.07 Å, 3 Li at 2.03–2.15 Å
O ×2 at 0.6722 0.6677 0.4312; neighbours 2 Ni at 1.89–1.91 Å, 1 Co at 1.89 Å, 2 Li at 2.07–2.30 Å
O ×2 at 0.1848 0.6409 0.4261; neighbours 2 Ni at 1.88–2.06 Å, 1 Co at 1.88 Å, 2 Li at 2.00–2.05 Å
Volume 130.1 Å³ per formula unit, formation energy -509 kcal/mol


Crystal structure (±0.7 kcal/mol per atom)

CaCd4Tc4O12
Space group P1 (No. 1), 21 atoms in the conventional cell
Cell: a = 5.396 Å, b = 5.458 Å, c = 8.981 Å, α = 79.86 °, β = 81.13 °, γ = 87.09 °
Ca ×1 at 0.8928 0.9460 0.1594
Cd ×1 at 0.5701 0.5322 0.3102
Cd ×1 at 0.2324 0.1944 0.3113
Cd ×1 at 0.4814 0.4827 0.7736
Cd ×1 at 0.0100 0.9943 0.7417
Tc ×1 at 0.4321 0.9382 0.9733
Tc ×1 at 0.0473 0.5527 0.5318
Tc ×1 at 0.5578 0.0535 0.5328
Tc ×1 at 0.9236 0.4479 0.9692
O ×1 at 0.6303 0.2225 0.9940
O ×1 at 0.3114 0.3134 0.6150
O ×1 at 0.2604 0.8367 0.5488
O ×1 at 0.6994 0.7100 0.0348
O ×1 at 0.2143 0.6769 0.9232
O ×1 at 0.7823 0.7895 0.4283
O ×1 at 0.8579 0.2649 0.5081
O ×1 at 0.1373 0.1557 0.9276
O ×1 at 0.9331 0.3571 0.1875
O ×1 at 0.3036 0.8720 0.1960
O ×1 at 0.8865 0.5435 0.7396
O ×1 at 0.5980 0.9612 0.7519
Volume 257.2 Å³ per formula unit, formation energy -670 kcal/mol